## Crystal structure (computed, ±0.03 eV/atom)

### Rb2TlInBr6
Space group Fm-3m (No. 225), 40 atoms in the conventional cell
Cell: a = 11.410 Å
Rb ×8; neighbours 12 Br at 4.04 Å
Tl ×4; neighbours 6 Br at 3.06 Å
In ×4; neighbours 6 Br at 2.64 Å
Br ×24; neighbours 1 In at 2.64 Å, 1 Tl at 3.06 Å, 4 Rb at 4.04 Å
Volume 371.4 Å³ per formula unit, formation energy -1.345 eV/atom
Same arrangement of atoms: K2CuSbCl6, Cs2TlYI6, Ba2DyMoO6, Ba2YMoO6

* * *

## Crystal structure (±0.05 eV/atom)

CaH7B3O9
Space group P-1 (No. 2), 40 atoms in the conventional cell
Cell: a = 6.431 Å, b = 6.593 Å, c = 8.257 Å, α = 86.68 °, β = 89.33 °, γ = 78.00 °
Ca ×2 at 0.7557 0.0094 0.3769; neighbours 8 O at 2.37–2.52 Å
B ×2 at 0.5129 0.3200 0.7988; neighbours 3 O at 1.36–1.38 Å
B ×2 at 0.8342 0.2900 0.6318; neighbours 4 O at 1.45–1.48 Å
B ×2 at 0.3020 0.0379 0.2633; neighbours 4 O at 1.45–1.48 Å
H ×2 at 0.3413 0.5739 0.8957; neighbours 1 O at 0.97 Å
H ×2 at 0.8470 0.4573 0.4176; neighbours 1 O at 0.97 Å
H ×2 at 0.3545 0.3167 0.3452; neighbours 1 O at 0.97 Å
H ×2 at 0.2753 0.2519 0.0644; neighbours 1 O at 0.97 Å
H ×2 at 0.0560 0.3707 0.7807; neighbours 1 O at 0.96 Å
H ×2 at 0.7743 0.0485 0.0280; neighbours 1 O at 0.98 Å
H ×2 at 0.9382 0.1651 0.1008; neighbours 1 O at 0.99 Å
O ×2 at 0.6718 0.4077 0.7364; neighbours 2 B at 1.36–1.47 Å
O ×2 at 0.3489 0.4259 0.8891; neighbours 1 H at 0.97 Å, 1 B at 1.38 Å
O ×2 at 0.5058 0.1172 0.7788; neighbours 2 B at 1.37–1.48 Å, 1 Ca at 2.44 Å
O ×2 at 0.7935 0.3374 0.4599; neighbours 1 H at 0.97 Å, 1 B at 1.45 Å, 1 Ca at 2.37 Å
O ×2 at 0.8517 0.0635 0.6536; neighbours 2 B at 1.45–1.47 Å, 2 Ca at 2.44–2.48 Å
O ×2 at 0.3811 0.1695 0.3784; neighbours 1 H at 0.97 Å, 1 B at 1.48 Å, 2 Ca at 2.42–2.52 Å
O ×2 at 0.7885 0.1512 0.1059; neighbours 2 H at 0.98 Å, 1 Ca at 2.40 Å
O ×2 at 0.2018 0.1527 0.1184; neighbours 1 H at 0.97 Å, 1 B at 1.46 Å
O ×2 at 0.0439 0.3346 0.6703; neighbours 1 H at 0.96 Å, 1 B at 1.48 Å, 1 Ca at 2.41 Å
Volume 170.9 Å³ per formula unit, formation energy -2.019 eV/atom